Relaxed crystal structures (calculated, machine-learned potential, ±0.05 eV per atom)

### LiMn2P2O10
Space group P1 (No. 1), 15 atoms in the conventional cell
Cell: a = 5.044 Å, b = 5.132 Å, c = 6.809 Å, α = 106.25 °, β = 107.54 °, γ = 99.76 °
Li ×1 at 0.2744 0.1355 0.2089; neighbours 5 O at 1.93–2.18 Å
Mn ×1 at 0.9949 0.5004 0.9964; neighbours 6 O at 1.73–1.93 Å
Mn ×1 at 0.0050 0.5021 0.4955; neighbours 6 O at 1.79–1.93 Å
P ×1 at 0.3231 0.1513 0.7610; neighbours 4 O at 1.53–1.55 Å
P ×1 at 0.6807 0.8477 0.2421; neighbours 4 O at 1.53–1.54 Å
O ×1 at 0.1139 0.1753 0.8870; neighbours 1 P at 1.55 Å, 1 Mn at 1.90 Å, 1 Li at 2.18 Å
O ×1 at 0.2976 0.8402 0.6508; neighbours 1 P at 1.53 Å, 1 Mn at 1.86 Å
O ×1 at 0.8908 0.5523 0.7465; neighbours 2 Mn at 1.73–1.93 Å
O ×1 at 0.2655 0.2957 0.5903; neighbours 1 P at 1.53 Å, 1 Mn at 1.90 Å
O ×1 at 0.7262 0.6821 0.3983; neighbours 1 P at 1.53 Å, 1 Mn at 1.87 Å
O ×1 at 0.3705 0.7409 0.0725; neighbours 1 P at 1.53 Å, 1 Mn at 1.91 Å, 1 Li at 2.18 Å
O ×1 at 0.6284 0.2815 0.9373; neighbours 1 P at 1.53 Å, 1 Mn at 1.85 Å
O ×1 at 0.1073 0.4490 0.2598; neighbours 2 Mn at 1.79–1.82 Å, 1 Li at 1.93 Å
O ×1 at 0.6999 0.1574 0.3626; neighbours 1 P at 1.54 Å, 1 Mn at 1.91 Å, 1 Li at 2.05 Å
O ×1 at 0.9043 0.8401 0.1313; neighbours 1 P at 1.53 Å, 1 Mn at 1.93 Å, 1 Li at 2.01 Å
Volume 155.0 Å³ per formula unit, formation energy -31.13 eV per formula unit

---

### WC
Space group F-43m (No. 216), 8 atoms in the conventional cell
Cell: a = 4.673 Å
W ×4 at 0.2500 0.7500 0.7500; neighbours 4 C at 2.02 Å, 12 W at 3.30 Å
C ×4 at 0.5000 0.5000 0.5000; neighbours 4 W at 2.02 Å
Volume 25.5 Å³ per formula unit, formation energy 1.26 eV per formula unit

---

### LiNiPO4F
Space group P-1 (No. 2), 16 atoms in the conventional cell
Cell: a = 5.011 Å, b = 5.126 Å, c = 6.999 Å, α = 107.95 °, β = 105.60 °, γ = 98.52 °
Li ×2 at 0.9243 0.5674 0.2027; neighbours 1 F at 1.80 Å, 4 O at 1.96–2.28 Å
Ni ×1 at 0.0000 0.0000 0.0000; neighbours 4 O at 1.86–1.89 Å, 2 F at 1.96 Å
Ni ×1 at 0.5000 0.5000 0.5000; neighbours 4 O at 1.86–1.88 Å, 2 F at 1.97 Å
P ×2 at 0.4475 0.1094 0.7619; neighbours 4 O at 1.51–1.56 Å
O ×2 at 0.6981 0.8347 0.0668; neighbours 1 P at 1.54 Å, 1 Ni at 1.86 Å, 1 Li at 2.18 Å
O ×2 at 0.6460 0.6792 0.3426; neighbours 1 P at 1.54 Å, 1 Ni at 1.86 Å, 1 Li at 1.96 Å
O ×2 at 0.6527 0.1924 0.3967; neighbours 1 P at 1.51 Å, 1 Ni at 1.88 Å
O ×2 at 0.2228 0.7895 0.1230; neighbours 1 P at 1.56 Å, 1 Ni at 1.89 Å, 2 Li at 2.04–2.28 Å
F ×2 at 0.1289 0.3280 0.2678; neighbours 1 Li at 1.80 Å, 2 Ni at 1.96 Å
Volume 79.7 Å³ per formula unit, formation energy -17.20 eV per formula unit

---

### LiSnPO4
Space group Pna2_1 (No. 33), 56 atoms in the conventional cell
Cell: a = 8.099 Å, b = 18.293 Å, c = 4.894 Å
Li ×4 at 0.5077 0.4434 0.9489; neighbours 4 O at 1.91–1.95 Å
Li ×4 at 0.6794 0.8451 0.4356; neighbours 4 O at 1.89–1.98 Å
Sn ×4 at 0.5497 0.2803 0.4639; neighbours 3 O at 2.14–2.20 Å
Sn ×4 at 0.6554 0.0561 0.5283; neighbours 6 O at 2.21–2.89 Å
P ×4 at 0.6978 0.1791 0.9473; neighbours 4 O at 1.50–1.56 Å
P ×4 at 0.7338 0.4286 0.4424; neighbours 4 O at 1.51–1.58 Å
O ×4 at 0.5498 0.1388 0.8080; neighbours 1 P at 1.56 Å, 1 Li at 1.98 Å, 1 Sn at 2.21 Å
O ×4 at 0.5953 0.4699 0.3033; neighbours 1 P at 1.51 Å, 2 Li at 1.93 Å, 1 Sn at 2.89 Å
O ×4 at 0.6013 0.9710 0.8781; neighbours 1 P at 1.58 Å, 2 Sn at 2.26–2.36 Å
O ×4 at 0.6483 0.6343 0.4078; neighbours 1 P at 1.50 Å, 1 Li at 1.91 Å, 1 Sn at 2.83 Å
O ×4 at 0.6572 0.1898 0.2520; neighbours 1 P at 1.54 Å, 2 Sn at 2.14–2.79 Å
O ×4 at 0.7090 0.4209 0.7479; neighbours 1 P at 1.51 Å, 2 Li at 1.89–1.95 Å
O ×4 at 0.7105 0.2555 0.8100; neighbours 1 P at 1.55 Å, 1 Li at 1.97 Å, 1 Sn at 2.18 Å
O ×4 at 0.7518 0.3505 0.3177; neighbours 1 P at 1.56 Å, 1 Li at 1.95 Å, 1 Sn at 2.20 Å
Volume 90.6 Å³ per formula unit, formation energy -16.22 eV per formula unit

Relaxed crystal structures (±0.05 eV/atom)

Yb2C
Space group R-3m (No. 166), 9 atoms in the conventional cell
Cell: a = 3.522 Å, c = 17.815 Å
Yb ×6 at 0.0000 0.0000 0.2597; neighbours 3 C at 2.42 Å, 12 Yb at 3.32–3.89 Å
C ×3 at 0.0000 0.0000 0.0000; neighbours 6 Yb at 2.42 Å
Volume 63.8 Å³ per formula unit, formation energy -0.057 eV/atom
Same arrangement of atoms: Tb2C, Ho2C, Dy2C, Sm2C

Rb2CuTaCl6
Space group Fm-3m (No. 225), 40 atoms in the conventional cell
Cell: a = 9.990 Å
Rb ×8 at 0.7500 0.7500 0.7500; neighbours 12 Cl at 3.53 Å
Ta ×4 at 0.0000 0.0000 0.0000; neighbours 6 Cl at 2.47 Å
Cu ×4 at 0.0000 0.5000 0.0000; neighbours 6 Cl at 2.52 Å
Cl ×24 at 0.0000 0.0000 0.7526; neighbours 1 Ta at 2.47 Å, 1 Cu at 2.52 Å, 4 Rb at 3.53 Å
Volume 249.3 Å³ per formula unit, formation energy -1.558 eV/atom
Same arrangement of atoms: Ba2CeBiO6, Cs2CuBiBr6, Ba2TmNbO6, K2AgPrBr6

Li9Mn7O16
Space group P-1 (No. 2), 32 atoms in the conventional cell
Cell: a = 5.235 Å, b = 5.618 Å, c = 9.736 Å, α = 98.30 °, β = 99.28 °, γ = 90.00 °
Li ×2 at 0.1355 0.1913 0.7488; neighbours 5 O at 2.06–2.10 Å
Li ×2 at 0.3821 0.0605 0.2419; neighbours 6 O at 2.00–2.22 Å
Li ×2 at 0.6369 0.4410 0.7641; neighbours 6 O at 2.01–2.21 Å
Li ×2 at 0.8647 0.3169 0.2514; neighbours 5 O at 2.06–2.10 Å
Li ×1 at 0.0000 0.5000 0.0000; neighbours 6 O at 2.00–2.25 Å
Mn ×1 at 0.0000 0.0000 0.0000; neighbours 6 O at 1.93–2.21 Å
Mn ×2 at 0.5000 0.7482 0.0000; neighbours 6 O at 1.90–1.93 Å, 1 Mn at 2.79 Å
Mn ×2 at 0.2495 0.8742 0.4963; neighbours 6 O at 1.92–2.26 Å, 2 Mn at 2.81 Å
Mn ×2 at 0.7496 0.6260 0.5035; neighbours 6 O at 1.92–2.27 Å, 2 Mn at 2.81 Å
O ×2 at 0.7851 0.2146 0.8969; neighbours 2 Mn at 1.92 Å, 3 Li at 2.00 Å
O ×2 at 0.0812 0.0953 0.3799; neighbours 3 Mn at 1.92–2.26 Å, 3 Li at 2.10–2.22 Å
O ×2 at 0.3301 0.9707 0.8827; neighbours 3 Mn at 1.93–2.21 Å, 3 Li at 2.07 Å
O ×2 at 0.3398 0.4709 0.8837; neighbours 2 Mn at 1.90 Å, 4 Li at 2.07–2.25 Å
O ×2 at 0.5871 0.3461 0.3855; neighbours 3 Mn at 1.92–2.21 Å, 3 Li at 2.10–2.21 Å
O ×2 at 0.7850 0.7338 0.8969; neighbours 2 Mn at 1.92 Å, 3 Li at 2.00 Å
O ×2 at 0.0815 0.5944 0.3787; neighbours 3 Mn at 1.93–2.27 Å, 3 Li at 2.06–2.17 Å
O ×2 at 0.5871 0.8465 0.3853; neighbours 3 Mn at 1.92–2.21 Å, 3 Li at 2.10–2.21 Å
Volume 279.6 Å³ per formula unit, formation energy -2.183 eV/atom

MgIr2
Space group P6_3/mmc (No. 194), 12 atoms in the conventional cell
Cell: a = 5.152 Å, c = 8.374 Å
Mg ×4 at 0.3333 0.6667 0.0687; neighbours 12 Ir at 2.99–3.03 Å, 4 Mg at 3.04–3.19 Å
Ir ×2 at 0.0000 0.0000 0.0000; neighbours 6 Ir at 2.59 Å, 6 Mg at 3.03 Å
Ir ×6 at 0.8284 0.6568 0.2500; neighbours 6 Ir at 2.50–2.65 Å, 6 Mg at 2.99–3.03 Å
Volume 48.1 Å³ per formula unit, formation energy -0.182 eV/atom
Same arrangement of atoms: LuMn2, ErTc2, SmMn2, Be2Mo

KEu2Cl5
Space group P2_1/c (No. 14), 32 atoms in the conventional cell
Cell: a = 8.760 Å, b = 7.753 Å, c = 12.498 Å, β = 90.05 °
K ×4 at 0.0092 0.9563 0.3305; neighbours 9 Cl at 3.09–3.95 Å
Eu ×4 at 0.5012 0.9761 0.3229; neighbours 8 Cl at 2.95–3.05 Å
Eu ×4 at 0.7510 0.9299 0.0064; neighbours 7 Cl at 2.83–2.99 Å
Cl ×4 at 0.0380 0.8298 0.0908; neighbours 2 Eu at 2.83–2.89 Å, 3 K at 3.09–3.95 Å
Cl ×4 at 0.7171 0.1703 0.1833; neighbours 3 Eu at 2.91–3.05 Å, 2 K at 3.27–3.56 Å
Cl ×4 at 0.7313 0.6943 0.2825; neighbours 3 Eu at 2.96–3.02 Å, 2 K at 3.23–3.25 Å
Cl ×4 at 0.7202 0.5454 0.0024; neighbours 3 Eu at 2.95–2.99 Å, 2 K at 3.23–3.32 Å
Cl ×4 at 0.5393 0.3389 0.3999; neighbours 4 Eu at 2.89–3.00 Å
Volume 212.2 Å³ per formula unit, formation energy -2.717 eV/atom

BaH2P2O2
Space group Ccce (No. 68), 56 atoms in the conventional cell, origin choice 2
Cell: a = 6.926 Å, b = 19.284 Å, c = 7.176 Å
Ba ×8 at 0.5000 0.0000 0.5000; neighbours 8 O at 2.69–2.95 Å, 2 H at 2.82 Å
P ×16 at 0.6550 0.8523 0.2954; neighbours 1 H at 1.44 Å, 1 O at 1.64 Å, 1 P at 2.24 Å
H ×16 at 0.5948 0.8580 0.4869; neighbours 1 P at 1.44 Å, 1 Ba at 2.82 Å
O ×16 at 0.7296 0.9317 0.2587; neighbours 1 P at 1.64 Å, 4 Ba at 2.69–2.95 Å
Volume 119.8 Å³ per formula unit, formation energy -1.291 eV/atom